# Crystal structures (computed, ±5 kJ/mol per atom)

TaRhSn
Space group F-43m (No. 216), 12 atoms in the conventional cell
Cell: a = 6.116 Å
Ta ×4 at 0.7500 0.2500 0.2500; neighbours 4 Rh at 2.65 Å, 6 Sn at 3.06 Å
Sn ×4 at 0.2500 0.7500 0.7500; neighbours 4 Rh at 2.65 Å, 6 Ta at 3.06 Å
Rh ×4 at 0.0000 0.0000 0.0000; neighbours 4 Sn at 2.65 Å, 4 Ta at 2.65 Å
Volume 57.2 Å³ per formula unit, formation energy -152 kJ/mol

---

Tb5Rh6Sn18
Space group F-43m (No. 216), 116 atoms in the conventional cell
Cell: a = 13.776 Å
Tb ×16 at 0.3811 0.3811 0.1189; neighbours 10 Sn at 2.84–3.35 Å, 3 Rh at 3.00 Å, 3 Tb at 4.63 Å
Tb ×4 at 0.7500 0.7500 0.7500; neighbours 12 Sn at 3.42 Å, 6 Rh at 3.51 Å
Sn ×16 at 0.6636 0.6636 0.3364; neighbours 3 Rh at 2.76 Å, 3 Tb at 3.12 Å, 3 Sn at 3.37 Å
Sn ×4 at 0.5000 0.5000 0.5000
Sn ×48 at 0.7595 0.5748 0.9252; neighbours 2 Rh at 2.65 Å, 3 Sn at 2.91–3.23 Å, 3 Tb at 3.35–3.42 Å
Sn ×4 at 0.5000 0.5000 0.0000; neighbours 4 Tb at 2.84 Å
Rh ×24 at 0.2500 0.2500 0.0048; neighbours 6 Sn at 2.65–2.76 Å, 3 Tb at 3.00–3.51 Å
Volume 653.6 Å³ per formula unit, formation energy -1727 kJ/mol

---

Tb2Rh3Sn5
Space group Cmc2_1 (No. 36), 40 atoms in the conventional cell
Cell: a = 4.392 Å, b = 26.056 Å, c = 7.129 Å
Tb ×4 at 0.5000 0.8277 0.2403; neighbours 11 Sn at 3.13–4.00 Å, 7 Rh at 3.20–3.84 Å, 2 Tb at 4.39 Å
Tb ×4 at 0.5000 0.5235 0.2642; neighbours 6 Rh at 2.83–3.82 Å, 8 Sn at 3.11–3.35 Å, 4 Tb at 3.77–4.39 Å
Sn ×4 at 0.0000 0.6204 0.2679; neighbours 4 Rh at 2.69–2.85 Å, 3 Sn at 3.03–3.38 Å, 4 Tb at 3.35–4.00 Å
Sn ×4 at 0.0000 0.7941 0.9484; neighbours 4 Rh at 2.63–2.75 Å, 5 Sn at 3.04–3.38 Å, 3 Tb at 3.15–3.50 Å
Sn ×4 at 0.0000 0.9028 0.3918; neighbours 3 Rh at 2.59–2.67 Å, 3 Sn at 3.06–3.28 Å, 4 Tb at 3.13–3.28 Å
Sn ×4 at 0.0000 0.5479 0.6005; neighbours 4 Rh at 2.70–2.74 Å, 3 Sn at 3.03–3.28 Å, 5 Tb at 3.11–3.39 Å
Sn ×4 at 0.5000 0.7092 0.0224; neighbours 3 Rh at 2.69–2.71 Å, 4 Sn at 3.04–3.16 Å, 3 Tb at 3.13–3.46 Å
Rh ×4 at 0.5000 0.9493 0.4838; neighbours 5 Sn at 2.59–2.73 Å, 5 Tb at 3.05–3.61 Å
Rh ×4 at 0.0000 0.7231 0.2340; neighbours 7 Sn at 2.69–2.75 Å, 4 Tb at 3.50–3.84 Å
Rh ×4 at 0.5000 0.6067 0.5186; neighbours 6 Sn at 2.63–2.85 Å, 4 Tb at 2.83–3.82 Å
Volume 204.0 Å³ per formula unit, formation energy -784 kJ/mol